CuP3NO9 polymorphs (calculated, ±7 meV/atom)

1) Pbcm, 182.5 Å³ per formula unit, energy above the lowest 0 meV/atom; a = 4.908 Å, b = 11.670 Å, c = 12.750 Å
   Cu: 6 O at 1.92–1.96 Å
   P: 4 O at 1.49–1.59 Å
   O: 1 to 2 P at 1.49–1.59 Å, 0 to 1 Cu at 1.92–1.96 Å
2) P2_1/c, 178.6 Å³ per formula unit, energy above the lowest 21 meV/atom; a = 5.008 Å, b = 11.170 Å, c = 12.944 Å, β = 99.3 °
   Cu: 6 O at 1.82–2.41 Å
   P: 4 O at 1.46–1.61 Å
   O: 1 to 2 P at 1.46–1.61 Å, 0 to 1 Cu at 1.82–2.41 Å